## Crystal structures (calculated, ±0.07 eV/atom)

K8MgCo2Mo8O30
Space group P1 (No. 1), 49 atoms in the conventional cell
Cell: a = 8.162 Å, b = 9.981 Å, c = 10.301 Å, α = 61.72 °, β = 84.82 °, γ = 87.29 °
K ×1 at 0.1392 0.3764 0.6821; neighbours 10 O at 2.65–3.44 Å
K ×1 at 0.1356 0.6908 0.9122; neighbours 8 O at 2.63–3.26 Å
K ×1 at 0.8497 0.3197 0.0764; neighbours 9 O at 2.56–3.53 Å
K ×1 at 0.9404 0.0176 0.9510; neighbours 5 O at 2.52–3.15 Å
K ×1 at 0.8476 0.5974 0.3123; neighbours 8 O at 2.67–3.37 Å
K ×1 at 0.8429 0.0912 0.5740; neighbours 8 O at 2.59–3.34 Å
K ×1 at 0.1919 0.8763 0.4858; neighbours 8 O at 2.44–3.21 Å
K ×1 at 0.4658 0.9949 0.0079; neighbours 10 O at 2.61–3.18 Å
Mg ×1 at 0.0952 0.0328 0.2020; neighbours 4 O at 1.91–2.07 Å
Co ×1 at 0.4880 0.6629 0.6769; neighbours 6 O at 2.02–2.19 Å
Co ×1 at 0.5161 0.3267 0.3235; neighbours 6 O at 1.96–2.42 Å
Mo ×1 at 0.3520 0.6732 0.3292; neighbours 4 O at 1.73–1.82 Å
Mo ×1 at 0.6232 0.3416 0.6687; neighbours 5 O at 1.74–2.65 Å
Mo ×1 at 0.3803 0.3206 0.9926; neighbours 5 O at 1.74–2.30 Å
Mo ×1 at 0.1442 0.3222 0.3058; neighbours 6 O at 1.74–2.36 Å
Mo ×1 at 0.6207 0.6735 0.9898; neighbours 4 O at 1.74–1.82 Å
Mo ×1 at 0.8623 0.6684 0.6619; neighbours 6 O at 1.74–2.23 Å
Mo ×1 at 0.3673 0.0312 0.6650; neighbours 4 O at 1.75–1.80 Å
Mo ×1 at 0.6629 0.9824 0.3359; neighbours 4 O at 1.74–1.89 Å
O ×1 at 0.6573 0.6548 0.8226; neighbours 2 Mo at 1.82–2.21 Å, 1 Co at 2.10 Å, 1 K at 3.53 Å
O ×1 at 0.3352 0.1735 0.4788; neighbours 2 Mo at 1.80–2.36 Å, 1 Co at 2.13 Å, 1 K at 3.21 Å
O ×1 at 0.4227 0.7455 0.9916; neighbours 1 Mo at 1.74 Å, 2 K at 2.61–2.71 Å
O ×1 at 0.3689 0.8478 0.6765; neighbours 1 Mo at 1.78 Å, 1 Co at 2.04 Å, 2 K at 2.44–2.80 Å
O ×1 at 0.9742 0.6668 0.5099; neighbours 1 Mo at 1.75 Å, 3 K at 2.71–2.92 Å
O ×1 at 0.3553 0.6339 0.5162; neighbours 1 Mo at 1.78 Å, 1 Co at 2.19 Å, 2 K at 2.60–2.89 Å
O ×1 at 0.5731 0.2346 0.0318; neighbours 1 Mo at 1.74 Å, 2 K at 2.60–2.71 Å
O ×1 at 0.3441 0.5152 0.8523; neighbours 1 Mo at 1.82 Å, 1 Co at 2.02 Å, 2 K at 2.63–3.29 Å
O ×1 at 0.0694 0.1483 0.3196; neighbours 1 Mo at 1.80 Å, 1 Mg at 2.02 Å, 3 K at 2.64–2.98 Å
O ×1 at 0.6114 0.3657 0.4875; neighbours 1 Mo at 1.78 Å, 1 Co at 2.12 Å, 2 K at 2.86–3.06 Å
O ×1 at 0.6792 0.8177 0.5275; neighbours 2 Mo at 1.89–2.14 Å, 1 Co at 2.17 Å, 1 K at 3.34 Å
O ×1 at 0.3020 0.5037 0.3233; neighbours 2 Mo at 1.79–2.35 Å, 1 Co at 2.42 Å, 1 K at 3.44 Å
O ×1 at 0.5499 0.7234 0.2488; neighbours 1 Mo at 1.73 Å, 2 K at 2.67–2.78 Å
O ×1 at 0.5520 0.0641 0.7183; neighbours 2 Mo at 1.75–2.65 Å, 2 K at 2.64–2.75 Å
O ×1 at 0.9395 0.5063 0.8075; neighbours 1 Mo at 1.74 Å, 3 K at 2.56–3.10 Å
O ×1 at 0.0483 0.3232 0.4643; neighbours 1 Mo at 1.75 Å, 3 K at 2.64–2.93 Å
O ×1 at 0.1988 0.1917 0.0253; neighbours 1 Mo at 1.91 Å, 1 Mg at 1.91 Å, 4 K at 2.92–3.19 Å
O ×1 at 0.4367 0.2916 0.7843; neighbours 2 Mo at 1.78–2.30 Å, 2 K at 2.67–2.78 Å
O ×1 at 0.0346 0.4643 0.1686; neighbours 1 Mo at 1.74 Å, 3 K at 2.63–2.75 Å
O ×1 at 0.7703 0.7965 0.9846; neighbours 1 Mo at 1.75 Å, 4 K at 2.53–3.26 Å
O ×1 at 0.2088 0.8295 0.2384; neighbours 1 Mo at 1.82 Å, 1 Mg at 2.07 Å, 2 K at 2.79–2.91 Å
O ×1 at 0.3462 0.3346 0.1820; neighbours 2 Mo at 1.96–2.01 Å, 1 Co at 2.07 Å
O ×1 at 0.6655 0.1590 0.3465; neighbours 1 Mo at 1.82 Å, 1 Co at 1.96 Å, 2 K at 2.66–2.80 Å
O ×1 at 0.6704 0.5257 0.6470; neighbours 2 Mo at 1.80–2.23 Å, 1 Co at 2.08 Å, 1 K at 3.37 Å
O ×1 at 0.4623 0.9692 0.2988; neighbours 1 Mo at 1.74 Å, 2 K at 2.68–2.88 Å
O ×1 at 0.6476 0.4955 0.1481; neighbours 1 Mo at 1.77 Å, 1 Co at 2.05 Å, 2 K at 2.66–2.97 Å
O ×1 at 0.2022 0.0369 0.7827; neighbours 1 Mo at 1.75 Å, 4 K at 2.58–3.18 Å
O ×1 at 0.7943 0.2322 0.7479; neighbours 1 Mo at 1.74 Å, 3 K at 2.52–3.09 Å
O ×1 at 0.9540 0.8147 0.6784; neighbours 1 Mo at 1.76 Å, 3 K at 2.52–2.68 Å
O ×1 at 0.8550 0.9906 0.2193; neighbours 1 Mo at 1.87 Å, 1 Mg at 2.00 Å, 2 K at 2.68–2.89 Å
Volume 735.9 Å³ per formula unit, formation energy -2.042 eV/atom

MnTh2N3
Space group Immm (No. 71), 12 atoms in the conventional cell
Cell: a = 3.513 Å, b = 3.846 Å, c = 12.666 Å
Th ×4 at 0.0000 0.5000 0.1440; neighbours 7 N at 2.44–2.62 Å
Mn ×2 at 0.5000 0.0000 0.0000; neighbours 4 N at 1.92–2.07 Å
N ×4 at 0.0000 0.5000 0.3363; neighbours 1 Mn at 2.07 Å, 5 Th at 2.44–2.62 Å
N ×2 at 0.0000 0.0000 0.5000; neighbours 2 Mn at 1.92 Å, 4 Th at 2.53 Å
Volume 85.6 Å³ per formula unit, formation energy -1.441 eV/atom

SrSm2Se4
Space group I-42d (No. 122), 28 atoms in the conventional cell
Cell: a = 8.888 Å, c = 8.855 Å
Sr ×4 at 0.5000 0.5000 0.0000; neighbours 8 Se at 3.03–3.21 Å
Sm ×8 at 0.7500 0.8731 0.8750; neighbours 8 Se at 2.91–3.18 Å
Se ×16 at 0.6727 0.5757 0.6905; neighbours 4 Sm at 2.91–3.18 Å, 2 Sr at 3.03–3.21 Å
Volume 174.9 Å³ per formula unit, formation energy -2.227 eV/atom
Same arrangement of atoms: Ca4Sb2S, SrCe2Se4, BaPr2S4, EuGd2S4